## Relaxed crystal structures (computed, ±5 kJ/mol per atom)

BN
Space group Cm (No. 8), 16 atoms in the conventional cell
Cell: a = 13.010 Å, b = 2.499 Å, c = 4.356 Å, β = 91.32 °
B ×2 at 0.9999 0.0000 0.0013; neighbours 3 N at 1.43–1.52 Å
B ×2 at 0.7999 0.0000 0.5711; neighbours 3 N at 1.43–1.47 Å
B ×2 at 0.6342 0.5000 0.6203; neighbours 3 N at 1.43–1.51 Å
B ×2 at 0.9684 0.5000 0.5014; neighbours 4 N at 1.52–1.56 Å
N ×2 at 0.5194 0.5000 0.6578; neighbours 4 B at 1.51–1.56 Å
N ×2 at 0.9940 0.5000 0.1573; neighbours 3 B at 1.43–1.54 Å
N ×2 at 0.8532 0.5000 0.5549; neighbours 3 B at 1.43–1.52 Å
N ×2 at 0.6876 0.0000 0.6075; neighbours 3 B at 1.43–1.47 Å
Volume 17.7 Å³ per formula unit, formation energy -233 kJ/mol

---

KC6SbBr5
Space group P2_12_12 (No. 18), 26 atoms in the conventional cell
Cell: a = 7.019 Å, b = 7.043 Å, c = 13.147 Å
K ×2 at 0.0000 0.0000 0.0055; neighbours 12 Br at 3.34–4.15 Å
Sb ×2 at 0.0000 0.5000 0.2152; neighbours 1 C at 2.12 Å, 5 Br at 2.55–2.66 Å
C ×2 at 0.0000 0.5000 0.3762; neighbours 2 C at 1.38 Å, 1 Sb at 2.12 Å
C ×4 at 0.1015 0.6118 0.4429; neighbours 2 C at 1.33–1.38 Å
C ×4 at 0.1246 0.6369 0.5423; neighbours 2 C at 1.33 Å
C ×2 at 0.0000 0.5000 0.5653; neighbours 2 C at 1.34 Å
Br ×2 at 0.0000 0.5000 0.0131; neighbours 1 Sb at 2.66 Å, 4 K at 3.52 Å
Br ×4 at 0.6957 0.6961 0.2023; neighbours 1 Sb at 2.55 Å, 2 K at 3.35–3.98 Å
Br ×4 at 0.8023 0.1958 0.2118; neighbours 1 Sb at 2.55 Å, 2 K at 3.34–4.15 Å
Volume 324.9 Å³ per formula unit, formation energy 506 kJ/mol

---

CrN
Space group F-43m (No. 216), 8 atoms in the conventional cell
Cell: a = 4.372 Å
Cr ×4 at 0.7500 0.2500 0.2500; neighbours 4 N at 1.89 Å
N ×4 at 0.5000 0.5000 0.5000; neighbours 4 Cr at 1.89 Å
Volume 20.9 Å³ per formula unit, formation energy -79 kJ/mol
Same arrangement of atoms: InAs, CdN, BN, AlN

---

CaH4Te4O6F8
Space group P1 (No. 1), 23 atoms in the conventional cell
Cell: a = 5.128 Å, b = 6.247 Å, c = 10.678 Å, α = 88.46 °, β = 76.60 °, γ = 79.92 °
Ca ×1 at 0.3430 0.2656 0.7373; neighbours 4 F at 2.29–2.45 Å, 3 O at 2.35–2.53 Å
Te ×1 at 0.0002 0.7614 0.1011; neighbours 2 O at 1.89 Å, 2 F at 1.97–2.00 Å
Te ×1 at 0.7563 0.2236 0.9458; neighbours 1 O at 1.96 Å, 2 F at 2.08–2.15 Å
Te ×1 at 0.8090 0.2674 0.3949; neighbours 2 O at 1.86–1.90 Å, 2 F at 1.97–2.02 Å
Te ×1 at 0.4418 0.7348 0.5877; neighbours 3 O at 1.90–2.22 Å, 2 F at 1.97–2.09 Å
H ×1 at 0.3225 0.9238 0.1879; neighbours 1 O at 0.98 Å
H ×1 at 0.9859 0.9599 0.6689; neighbours 1 O at 0.97 Å
H ×1 at 0.1944 0.4565 0.3319; neighbours 1 O at 0.98 Å
H ×1 at 0.4449 0.7395 0.8164; neighbours 1 O at 0.98 Å
O ×1 at 0.6570 0.3938 0.5570; neighbours 2 Te at 1.86–2.22 Å, 1 Ca at 2.42 Å
O ×1 at 0.9881 0.9406 0.9554; neighbours 2 Te at 1.90–1.96 Å
O ×1 at 0.0071 0.4874 0.3199; neighbours 1 H at 0.98 Å, 1 Te at 1.90 Å
O ×1 at 0.4965 0.6263 0.7496; neighbours 1 H at 0.98 Å, 1 Te at 1.90 Å, 1 Ca at 2.53 Å
O ×1 at 0.1233 0.9475 0.2029; neighbours 1 H at 0.98 Å, 1 Te at 1.89 Å
O ×1 at 0.1663 0.9680 0.6812; neighbours 1 H at 0.97 Å, 1 Te at 1.95 Å, 1 Ca at 2.35 Å
F ×1 at 0.1417 0.5680 0.6214; neighbours 1 Te at 1.97 Å, 1 Ca at 2.44 Å
F ×1 at 0.5176 0.4748 0.3335; neighbours 1 Te at 2.02 Å
F ×1 at 0.5008 0.0428 0.8878; neighbours 1 Te at 2.08 Å, 1 Ca at 2.29 Å
F ×1 at 0.6457 0.9347 0.1936; neighbours 1 Te at 2.00 Å
F ×1 at 0.6733 0.9629 0.6208; neighbours 1 Te at 2.09 Å, 1 Ca at 2.45 Å
F ×1 at 0.1467 0.1526 0.4497; neighbours 1 Te at 1.97 Å
F ×1 at 0.0978 0.3815 0.9430; neighbours 1 Te at 2.15 Å, 1 Ca at 2.33 Å
F ×1 at 0.3911 0.6721 0.0218; neighbours 1 Te at 1.97 Å
Volume 327.6 Å³ per formula unit, formation energy -3879 kJ/mol

---

Pd4Al3Si
Space group R3 (No. 146), 24 atoms in the conventional cell
Cell: a = 6.861 Å, c = 8.244 Å
Al ×9 at 0.2249 0.2667 0.6172; neighbours 7 Pd at 2.55–2.63 Å, 4 Al at 2.95–2.97 Å
Si ×3 at 0.0000 0.0000 0.1562; neighbours 7 Pd at 2.46–2.65 Å
Pd ×3 at 0.0000 0.0000 0.8575; neighbours 1 Si at 2.46 Å, 6 Al at 2.58–2.61 Å, 6 Pd at 2.93–3.04 Å
Pd ×9 at 0.7704 0.7362 0.3784; neighbours 2 Si at 2.50–2.65 Å, 5 Al at 2.55–2.63 Å, 6 Pd at 2.93–3.04 Å
Volume 112.0 Å³ per formula unit, formation energy -662 kJ/mol

---

LiBeAu2
Space group Fm-3m (No. 225), 16 atoms in the conventional cell
Cell: a = 5.920 Å
Li ×4 at 0.0000 0.0000 0.0000; neighbours 8 Au at 2.56 Å
Be ×4 at 0.5000 0.5000 0.5000; neighbours 8 Au at 2.56 Å
Au ×8 at 0.7500 0.7500 0.7500; neighbours 4 Be at 2.56 Å, 4 Li at 2.56 Å, 6 Au at 2.96 Å
Volume 51.9 Å³ per formula unit, formation energy -107 kJ/mol
Same arrangement of atoms: Er2PtCu, BeRh2Al, Pm2ZnHg, LiAc2Ge

## Relaxed crystal structures (±0.05 eV per atom)

### CaMg6W
Space group Amm2 (No. 38), 16 atoms in the conventional cell
Cell: a = 5.071 Å, b = 6.408 Å, c = 10.933 Å
Ca ×2 at 0.5000 0.5000 0.3356
Mg ×4 at 0.5000 0.2738 0.0904
Mg ×2 at 0.5000 0.5000 0.8324
Mg ×4 at 0.0000 0.2603 0.9174
Mg ×2 at 0.0000 0.5000 0.6590
W ×2 at 0.0000 0.5000 0.1578
Volume 177.6 Å³ per formula unit, formation energy 3.10 eV per formula unit

### N2I5
Space group P6_3mc (No. 186), 14 atoms in the conventional cell
Cell: a = 8.616 Å, c = 8.255 Å
I ×2 at 0.0000 0.0000 0.6430
I ×6 at 0.3900 0.1950 0.0162
I ×2 at 0.6667 0.3333 0.5908
N ×2 at 0.6667 0.3333 0.9718
N ×2 at 0.3333 0.6667 0.8533
Volume 265.4 Å³ per formula unit, formation energy 7.31 eV per formula unit

### CdDy4S7
Space group Cm (No. 8), 24 atoms in the conventional cell
Cell: a = 12.626 Å, b = 3.813 Å, c = 11.465 Å, β = 105.68 °
Dy ×2 at 0.3008 0.0000 0.1933
Dy ×2 at 0.1862 0.5000 0.7925
Dy ×2 at 0.4949 0.5000 0.0030
Dy ×2 at 0.3887 0.5000 0.5699
Cd ×2 at 0.1174 0.0000 0.4209
S ×2 at 0.2639 0.0000 0.6447
S ×2 at 0.2427 0.5000 0.3492
S ×2 at 0.1554 0.5000 0.0475
S ×2 at 0.3352 0.0000 0.9462
S ×2 at 0.4595 0.5000 0.2210
S ×2 at 0.0359 0.0000 0.7877
S ×2 at 0.0196 0.5000 0.5241
Volume 265.7 Å³ per formula unit, formation energy -25.16 eV per formula unit

### MgSm3
Space group I4/mmm (No. 139), 8 atoms in the conventional cell
Cell: a = 4.906 Å, c = 9.935 Å
Sm ×2 at 0.5000 0.5000 0.0000
Sm ×4 at 0.0000 0.5000 0.2500
Mg ×2 at 0.0000 0.0000 0.0000
Volume 119.6 Å³ per formula unit, formation energy 0.03 eV per formula unit

### TlCuMnSe2
Space group I-4m2 (No. 119), 10 atoms in the conventional cell
Cell: a = 4.054 Å, c = 13.722 Å
Mn ×2 at 0.5000 0.5000 0.5000
Tl ×2 at 0.0000 0.5000 0.7500
Cu ×2 at 0.0000 0.0000 0.5000
Se ×4 at 0.0000 0.5000 0.3892
Volume 112.8 Å³ per formula unit, formation energy -2.97 eV per formula unit
Same arrangement of atoms: RbLiMnS2, CsLiMnS2, KCoCuS2, RbLiZnS2

### ZnSnF5
Space group P1 (No. 1), 14 atoms in the conventional cell
Cell: a = 4.992 Å, b = 5.611 Å, c = 7.654 Å, α = 103.80 °, β = 99.57 °, γ = 94.86 °
Zn ×1 at 0.4806 0.9186 0.3073
Zn ×1 at 0.4860 0.1901 0.7058
Sn ×1 at 0.0144 0.9372 0.9776
Sn ×1 at 0.0115 0.5185 0.4849
F ×1 at 0.8367 0.6890 0.7542
F ×1 at 0.2515 0.1684 0.1923
F ×1 at 0.2810 0.4571 0.7293
F ×1 at 0.8314 0.1896 0.8812
F ×1 at 0.7283 0.9243 0.1227
F ×1 at 0.7048 0.2101 0.5090
F ×1 at 0.3132 0.9855 0.8488
F ×1 at 0.2378 0.9524 0.4926
F ×1 at 0.1865 0.6987 0.0951
F ×1 at 0.6365 0.6606 0.3991
Volume 101.8 Å³ per formula unit, formation energy -17.77 eV per formula unit

### YbPdGa2
Space group Cmcm (No. 63), 16 atoms in the conventional cell
Cell: a = 4.330 Å, b = 9.957 Å, c = 6.722 Å
Yb ×4 at 0.0000 0.4190 0.7500
Ga ×8 at 0.0000 0.1334 0.5543
Pd ×4 at 0.5000 0.2056 0.7500
Volume 72.5 Å³ per formula unit, formation energy -3.05 eV per formula unit

### CrH14C9P2O4
Space group P2_1/c (No. 14), 120 atoms in the conventional cell
Cell: a = 8.568 Å, b = 11.306 Å, c = 14.608 Å, β = 114.10 °
Cr ×4 at 0.1584 0.7978 0.2498
P ×4 at 0.9724 0.7369 0.0882
P ×4 at 0.3187 0.7536 0.1566
H ×4 at 0.7778 0.5862 0.0941
H ×4 at 0.9726 0.5250 0.1012
H ×4 at 0.8147 0.5742 0.9833
H ×4 at 0.7495 0.7962 0.9292
H ×4 at 0.8499 0.9200 0.0065
H ×4 at 0.7005 0.8350 0.0331
H ×4 at 0.1198 0.8100 0.9871
H ×4 at 0.1377 0.6538 0.9947
H ×4 at 0.4753 0.5982 0.1155
H ×4 at 0.3616 0.5435 0.1850
H ×4 at 0.5537 0.6236 0.2470
H ×4 at 0.5781 0.8664 0.1961
H ×4 at 0.3953 0.9447 0.1137
H ×4 at 0.4801 0.8274 0.0670
C ×4 at 0.3363 0.8435 0.3681
C ×4 at 0.1412 0.9546 0.2051
C ×4 at 0.1987 0.6441 0.3049
C ×4 at 0.9821 0.8217 0.2905
C ×4 at 0.8748 0.5912 0.0639
C ×4 at 0.8008 0.8308 0.0054
C ×4 at 0.1346 0.7336 0.0358
C ×4 at 0.4390 0.6164 0.1775
C ×4 at 0.4568 0.8582 0.1310
O ×4 at 0.4478 0.8700 0.4430
O ×4 at 0.1356 0.0522 0.1804
O ×4 at 0.2340 0.5538 0.3446
O ×4 at 0.8709 0.8379 0.3149
Volume 322.9 Å³ per formula unit, formation energy -11.50 eV per formula unit